Relaxed crystal structures (calculated, ±5 kJ/mol per atom)

MgCu2H8B2Cl2O8
Space group P1 (No. 1), 23 atoms in the conventional cell
Cell: a = 5.258 Å, b = 6.225 Å, c = 7.011 Å, α = 86.22 °, β = 86.60 °, γ = 86.20 °
Mg ×1 at 0.9854 0.9728 0.0684
Cu ×1 at 0.3495 0.9883 0.4791
Cu ×1 at 0.8474 0.4458 0.8465
B ×1 at 0.5040 0.4821 0.5162
B ×1 at 0.4884 0.0478 0.0032
H ×1 at 0.1444 0.3802 0.4961
H ×1 at 0.2966 0.6447 0.7210
H ×1 at 0.6317 0.8268 0.8069
H ×1 at 0.5838 0.3070 0.1591
H ×1 at 0.7362 0.5747 0.2952
H ×1 at 0.7701 0.2338 0.5641
H ×1 at 0.2831 0.1993 0.7778
H ×1 at 0.4311 0.7852 0.1978
Cl ×1 at 0.8778 0.9483 0.4191
Cl ×1 at 0.0870 0.5740 0.0445
O ×1 at 0.3660 0.9346 0.1729
O ×1 at 0.2616 0.1113 0.8968
O ×1 at 0.7320 0.3792 0.6058
O ×1 at 0.5618 0.5345 0.3140
O ×1 at 0.6854 0.9166 0.9023
O ×1 at 0.6498 0.2151 0.0574
O ×1 at 0.3069 0.3205 0.5389
O ×1 at 0.4200 0.6777 0.6171
Volume 228.1 Å³ per formula unit, formation energy -3368 kJ/mol

---

Ho2Mn3Co14
Space group P6_3/mmc (No. 194), 38 atoms in the conventional cell
Cell: a = 8.354 Å, c = 8.166 Å
Ho ×2 at 0.0000 0.0000 0.2500
Ho ×2 at 0.3333 0.6667 0.7500
Mn ×6 at 0.5000 0.5000 0.5000
Co ×4 at 0.3333 0.6667 0.3902
Co ×12 at 0.3252 0.3698 0.2500
Co ×12 at 0.1623 0.8377 0.5162
Volume 246.8 Å³ per formula unit, formation energy -101 kJ/mol
Same arrangement of atoms: Lu2Ni14Ga3, Y2Co14Al3, Y2Co14Cu3

---

CeTmS3
Space group Pnma (No. 62), 60 atoms in the conventional cell
Cell: a = 16.329 Å, b = 3.945 Å, c = 21.130 Å
Ce ×4 at 0.1701 0.7500 0.9132
Ce ×4 at 0.1611 0.2500 0.2541
Ce ×4 at 0.3062 0.7500 0.0784
Tm ×4 at 0.0660 0.2500 0.0798
Tm ×4 at 0.5955 0.2500 0.7505
Tm ×4 at 0.5568 0.7500 0.0702
S ×4 at 0.9476 0.2500 0.6943
S ×4 at 0.6775 0.7500 0.8160
S ×4 at 0.4629 0.2500 0.3182
S ×4 at 0.5594 0.7500 0.9417
S ×4 at 0.1475 0.7500 0.1487
S ×4 at 0.8404 0.7500 0.5625
S ×4 at 0.0437 0.2500 0.9479
S ×4 at 0.2309 0.2500 0.8216
S ×4 at 0.2090 0.2500 0.0169
Volume 113.4 Å³ per formula unit, formation energy -1177 kJ/mol

---

Cd
Space group P6_3/mmc (No. 194), 2 atoms in the conventional cell
Cell: a = 2.966 Å, c = 5.515 Å
Cd ×2 at 0.3333 0.6667 0.2500
Volume 21.0 Å³ per formula unit, formation energy 0 kJ/mol

---

RbHgC3N3S3
Space group P2_1/m (No. 11), 22 atoms in the conventional cell
Cell: a = 10.982 Å, b = 4.081 Å, c = 11.343 Å, β = 115.04 °
Rb ×2 at 0.7174 0.2500 0.5939
Hg ×2 at 0.7216 0.7500 0.1452
C ×2 at 0.8021 0.7500 0.9099
C ×2 at 0.0396 0.7500 0.6416
C ×2 at 0.4762 0.2500 0.7236
S ×2 at 0.2030 0.7500 0.6757
S ×2 at 0.5128 0.2500 0.8824
S ×2 at 0.1027 0.2500 0.9294
N ×2 at 0.0747 0.2500 0.3819
N ×2 at 0.5498 0.7500 0.3874
N ×2 at 0.7414 0.7500 0.7970
Volume 230.3 Å³ per formula unit, formation energy -21 kJ/mol

---

Li3BiB2O6
Space group P2_1/c (No. 14), 48 atoms in the conventional cell
Cell: a = 6.674 Å, b = 9.172 Å, c = 10.273 Å, β = 124.39 °
Li ×4 at 0.7579 0.2077 0.1950
Li ×4 at 0.9307 0.7146 0.3835
Li ×4 at 0.1881 0.1481 0.4037
Bi ×4 at 0.5796 0.1043 0.8500
B ×4 at 0.0729 0.4120 0.3315
B ×4 at 0.3607 0.8953 0.5983
O ×4 at 0.9596 0.3287 0.3856
O ×4 at 0.9632 0.0564 0.2000
O ×4 at 0.7607 0.8291 0.1796
O ×4 at 0.3636 0.0441 0.5970
O ×4 at 0.7379 0.3064 0.0284
O ×4 at 0.4733 0.8233 0.7462
Volume 129.7 Å³ per formula unit, formation energy -2625 kJ/mol

---

Li2CoP2O7
Space group Pna2_1 (No. 33), 96 atoms in the conventional cell
Cell: a = 14.850 Å, b = 9.689 Å, c = 7.481 Å
Li ×4 at 0.1920 0.3378 0.1173
Li ×4 at 0.2379 0.8395 0.2345
Li ×4 at 0.5060 0.2095 0.3068
Li ×4 at 0.4528 0.7119 0.3835
Co ×4 at 0.3570 0.5455 0.0071
Co ×4 at 0.3910 0.0382 0.0358
P ×4 at 0.0521 0.9890 0.1462
P ×4 at 0.0604 0.5837 0.1753
P ×4 at 0.3138 0.1106 0.3900
P ×4 at 0.3036 0.5210 0.3918
O ×4 at 0.1446 0.6589 0.0814
O ×4 at 0.4805 0.8899 0.0533
O ×4 at 0.4675 0.5995 0.1371
O ×4 at 0.0360 0.1421 0.1461
O ×4 at 0.0827 0.4335 0.2019
O ×4 at 0.2919 0.4580 0.2077
O ×4 at 0.3812 0.1586 0.2500
O ×4 at 0.6129 0.5638 0.2950
O ×4 at 0.0505 0.6567 0.3544
O ×4 at 0.8044 0.5440 0.3948
O ×4 at 0.3135 0.6765 0.3869
O ×4 at 0.2233 0.1834 0.3848
O ×4 at 0.2329 0.4703 0.5231
O ×4 at 0.3967 0.4553 0.4617
Volume 134.5 Å³ per formula unit, formation energy -2764 kJ/mol

---

PtPb4
Space group P4/nbm (No. 125), 10 atoms in the conventional cell, origin choice 2
Cell: a = 6.627 Å, c = 5.904 Å
Pt ×2 at 0.7500 0.7500 0.0000
Pb ×8 at 0.9223 0.0777 0.2545
Volume 129.6 Å³ per formula unit, formation energy -49 kJ/mol